## Mixtures of solids and their lowest-energy products at 0 K (calculated)

CrF3 + ReF7: no products of lower energy found
CeO2 + Ho2O3: no products of lower energy found
SnTe + GeTe: no products of lower energy found
PbTe + SnTe: no products of lower energy found
AcBr3 + NdBr3: no products of lower energy found
TaI5 + CdI2: no products of lower energy found
B2S3 + Ce2S3 → 2 CeBS3   -0.09 ± 0.2 eV
CrI3 + SiI4: no products of lower energy found